Crystal structures (calculated, ±1.2 kcal/mol per atom)

### Li3As
Space group P6_3/mmc (No. 194), 8 atoms in the conventional cell
Cell: a = 4.336 Å, c = 7.742 Å
Li ×2 at 0.0000 0.0000 0.2500; neighbours 3 As at 2.50 Å, 6 Li at 2.81 Å
Li ×4 at 0.3333 0.6667 0.5848; neighbours 7 Li at 2.56–2.83 Å, 4 As at 2.59–2.81 Å
As ×2 at 0.3333 0.6667 0.2500; neighbours 11 Li at 2.50–2.81 Å
Volume 63.0 Å³ per formula unit, formation energy -75 kcal/mol
Same arrangement of atoms: Li3Sb, MgHg3, Mg3Au, Li3Bi

---

### Na2MgH16B12O28
Space group P2_1/c (No. 14), 118 atoms in the conventional cell
Cell: a = 9.401 Å, b = 13.089 Å, c = 9.469 Å, β = 94.66 °
Na ×4 at 0.7480 0.3506 0.3606; neighbours 6 O at 2.27–2.49 Å
Mg ×2 at 0.0000 0.0000 0.0000; neighbours 6 O at 1.95–2.10 Å
B ×4 at 0.7069 0.9824 0.6402; neighbours 3 O at 1.35–1.39 Å
B ×4 at 0.8976 0.9800 0.4822; neighbours 4 O at 1.47 Å, 1 B at 2.00 Å
B ×4 at 0.8287 0.6982 0.6101; neighbours 1 H at 1.16 Å, 1 O at 1.21 Å
B ×4 at 0.5185 0.2437 0.0530; neighbours 2 H at 1.21 Å, 2 O at 1.47–1.61 Å
B ×4 at 0.1751 0.8535 0.8248; neighbours 3 O at 1.29–1.45 Å
B ×4 at 0.5825 0.1789 0.2920; neighbours 4 O at 1.40–1.55 Å
H ×4 at 0.3206 0.8523 0.5117; neighbours 1 O at 0.98 Å
H ×4 at 0.5179 0.1546 0.0184; neighbours 1 B at 1.21 Å
H ×4 at 0.0391 0.0091 0.2851; neighbours 1 O at 1.04 Å
H ×4 at 0.3466 0.1292 0.6445; neighbours 1 O at 0.98 Å
H ×4 at 0.2982 0.9635 0.7360; neighbours 1 O at 0.98 Å
H ×4 at 0.9474 0.2662 0.1624; neighbours 1 O at 0.96 Å
H ×4 at 0.4037 0.2158 0.5269; neighbours 1 B at 1.21 Å
H ×4 at 0.2148 0.2323 0.3297; neighbours 1 B at 1.16 Å
O ×4 at 0.3765 0.7050 0.0537; neighbours 1 H at 0.98 Å, 2 B at 1.52–1.61 Å, 1 Na at 2.41 Å
O ×4 at 0.0948 0.9779 0.2044; neighbours 1 H at 1.04 Å, 1 O at 1.45 Å, 1 Mg at 2.08 Å, 1 Na at 2.34 Å
O ×4 at 0.0116 0.9489 0.5905; neighbours 2 B at 1.47 Å
O ×4 at 0.8527 0.8866 0.4032; neighbours 1 O at 1.46 Å, 1 B at 1.48 Å
O ×4 at 0.2884 0.6112 0.2408; neighbours 1 H at 0.98 Å, 2 B at 1.45–1.55 Å
O ×4 at 0.7729 0.0304 0.5375; neighbours 2 B at 1.35–1.48 Å
O ×4 at 0.2737 0.0928 0.6926; neighbours 1 H at 0.98 Å, 1 O at 1.46 Å
O ×4 at 0.4293 0.0545 0.3862; neighbours 1 B at 1.37 Å, 1 O at 1.45 Å
O ×4 at 0.1423 0.5927 0.4320; neighbours 1 B at 1.29 Å, 1 Mg at 1.95 Å, 1 Na at 2.27 Å
O ×4 at 0.5779 0.2372 0.6993; neighbours 2 B at 1.40–1.47 Å, 1 Na at 2.41 Å
O ×4 at 0.2314 0.0299 0.2223; neighbours 1 B at 1.39 Å, 1 O at 1.45 Å, 1 Na at 2.49 Å
O ×4 at 0.8809 0.6295 0.5463; neighbours 1 B at 1.21 Å, 1 Mg at 2.10 Å
O ×4 at 0.5481 0.6229 0.2309; neighbours 1 B at 1.43 Å, 1 O at 1.45 Å
O ×4 at 0.8778 0.2400 0.2225; neighbours 1 H at 0.96 Å, 1 B at 1.38 Å, 1 Na at 2.36 Å
Volume 580.6 Å³ per formula unit, formation energy -1986 kcal/mol

---

### K3Zn2Cl7
Space group P-1 (No. 2), 24 atoms in the conventional cell
Cell: a = 6.967 Å, b = 10.603 Å, c = 10.758 Å, α = 118.80 °, β = 108.15 °, γ = 90.63 °
K ×2 at 0.6216 0.0889 0.2176; neighbours 8 Cl at 3.07–3.85 Å
K ×2 at 0.0804 0.7979 0.2073; neighbours 8 Cl at 3.05–3.90 Å
K ×2 at 0.8693 0.5957 0.7109; neighbours 8 Cl at 3.05–3.96 Å
Zn ×2 at 0.4823 0.6576 0.9754; neighbours 6 Cl at 2.34–2.74 Å
Zn ×2 at 0.3529 0.2693 0.5751; neighbours 4 Cl at 2.26–2.30 Å
Cl ×2 at 0.3305 0.1696 0.7151; neighbours 2 Zn at 2.26–2.74 Å, 3 K at 3.15–3.90 Å
Cl ×2 at 0.2988 0.5059 0.6736; neighbours 2 Zn at 2.30–2.66 Å, 4 K at 3.24–3.93 Å
Cl ×2 at 0.7155 0.8037 0.9586; neighbours 1 Zn at 2.34 Å, 4 K at 3.05–3.22 Å
Cl ×2 at 0.7258 0.4935 0.9836; neighbours 2 Zn at 2.43–2.46 Å, 3 K at 3.31–3.96 Å
Cl ×2 at 0.2481 0.8155 0.9851; neighbours 1 Zn at 2.34 Å, 4 K at 3.05–3.20 Å
Cl ×2 at 0.6681 0.2734 0.5536; neighbours 1 Zn at 2.28 Å, 3 K at 3.06 Å
Cl ×2 at 0.1147 0.1377 0.3379; neighbours 1 Zn at 2.26 Å, 3 K at 3.12–3.21 Å
Volume 324.6 Å³ per formula unit, formation energy -520 kcal/mol

---

### KClO3
Space group Pnma (No. 62), 20 atoms in the conventional cell
Cell: a = 13.029 Å, b = 5.520 Å, c = 4.602 Å
K ×4 at 0.6457 0.7500 0.9835; neighbours 9 O at 2.78–3.06 Å, 7 Cl at 3.49–3.83 Å
Cl ×4 at 0.5866 0.2500 0.5277; neighbours 3 O at 1.48 Å, 7 K at 3.49–3.83 Å
O ×8 at 0.1524 0.0345 0.0194; neighbours 1 Cl at 1.48 Å, 3 K at 2.78–2.89 Å
O ×4 at 0.4417 0.7500 0.1602; neighbours 1 Cl at 1.48 Å, 3 K at 2.78–3.06 Å
Volume 82.8 Å³ per formula unit, formation energy -97 kcal/mol

---

### Hf3SnO8
Space group P2 (No. 3), 12 atoms in the conventional cell
Cell: a = 4.871 Å, b = 5.697 Å, c = 5.203 Å, β = 90.64 °
Hf ×1 at 0.5000 0.1810 0.5000; neighbours 6 O at 2.02–2.17 Å
Hf ×1 at 0.0000 0.6825 0.5000; neighbours 6 O at 2.03–2.16 Å
Hf ×1 at 0.0000 0.3226 0.0000; neighbours 6 O at 2.05–2.16 Å
Sn ×1 at 0.5000 0.8277 0.0000; neighbours 6 O at 2.02–2.12 Å
O ×2 at 0.2751 0.8929 0.3226; neighbours 2 Hf at 2.03–2.17 Å, 1 Sn at 2.05 Å
O ×2 at 0.2725 0.1017 0.8246; neighbours 2 Hf at 2.05–2.08 Å, 1 Sn at 2.12 Å
O ×2 at 0.2207 0.3943 0.3300; neighbours 3 Hf at 2.02–2.16 Å
O ×2 at 0.2326 0.6043 0.8290; neighbours 1 Sn at 2.02 Å, 2 Hf at 2.09–2.16 Å
Volume 144.4 Å³ per formula unit, formation energy -932 kcal/mol

---

### Na42Mg16Nb8Si21S15O144
Space group P1 (No. 1), 246 atoms in the conventional cell
Cell: a = 8.924 Å, b = 15.509 Å, c = 21.699 Å, α = 90.12 °, β = 90.17 °, γ = 90.08 °
Na: neighbours 6 to 10 O at 2.19–3.05 Å
Mg: neighbours 6 O at 1.90–2.59 Å
Nb: neighbours 6 O at 1.83–2.27 Å
Si: neighbours 4 O at 1.57–1.77 Å
S: neighbours 4 O at 1.42–1.54 Å
O: neighbours 0 to 1 Si at 1.57–1.77 Å, 0 to 1 Mg at 1.90–2.59 Å, 0 to 3 Na at 2.19–3.05 Å, 0 to 1 S at 1.42–1.54 Å, 0 to 1 Nb at 1.83–2.27 Å
Volume 3003.0 Å³ per formula unit, formation energy -14184 kcal/mol